## NaCuO polymorphs (calculated, from a machine-learned potential, ±7 meV/atom)

A) I4/mmm, 45.1 Å³ per formula unit, energy above the lowest 0 meV/atom; a = 8.824 Å, c = 4.637 Å
   Na (0.669, 0.000, 0.000): 4 O at 2.34 Å
   Cu (0.149, 0.851, 0.500): 2 O at 1.83 Å
   O (0.706, 0.000, 0.500): 2 Cu at 1.83 Å, 4 Na at 2.34 Å

B) P4/mmm, 42.1 Å³ per formula unit, energy above the lowest 98 meV/atom; a = 3.417 Å, c = 3.608 Å
   Na (0.000, 0.000, 0.000): 4 O at 2.42 Å
   Cu (0.500, 0.500, 0.500): 2 O at 1.80 Å
   O (0.500, 0.500, 0.000): 2 Cu at 1.80 Å, 4 Na at 2.42 Å